Crystal structures (computed, machine-learned potential, ±1.2 kcal/mol per atom)

### LiBiB2O5
Space group Pc (No. 7), 36 atoms in the conventional cell
Cell: a = 7.446 Å, b = 9.630 Å, c = 6.196 Å, β = 109.91 °
Li ×2 at 0.2614 0.9145 0.7830; neighbours 5 O at 2.01–2.38 Å
Li ×2 at 0.7407 0.4144 0.7216; neighbours 5 O at 2.01–2.42 Å
Bi ×2 at 0.2407 0.2455 0.7581; neighbours 6 O at 2.17–2.58 Å
Bi ×2 at 0.7579 0.7456 0.7409; neighbours 6 O at 2.17–2.59 Å
B ×2 at 0.1046 0.6256 0.7639; neighbours 3 O at 1.36–1.40 Å
B ×2 at 0.4235 0.6335 0.7478; neighbours 3 O at 1.36–1.40 Å
B ×2 at 0.5764 0.1334 0.7520; neighbours 3 O at 1.36–1.40 Å
B ×2 at 0.8952 0.1256 0.7353; neighbours 3 O at 1.36–1.40 Å
O ×2 at 0.0731 0.0694 0.8163; neighbours 1 B at 1.36 Å, 1 Li at 2.11 Å, 1 Bi at 2.21 Å
O ×2 at 0.1273 0.7533 0.8689; neighbours 1 B at 1.37 Å, 1 Li at 2.01 Å, 2 Bi at 2.27–2.59 Å
O ×2 at 0.2629 0.5568 0.7426; neighbours 2 B at 1.40 Å
O ×2 at 0.3998 0.0724 0.6897; neighbours 1 B at 1.37 Å, 2 Li at 2.03–2.38 Å, 1 Bi at 2.17 Å
O ×2 at 0.4103 0.7689 0.6802; neighbours 1 B at 1.36 Å, 1 Li at 2.02 Å, 2 Bi at 2.49 Å
O ×2 at 0.5907 0.2683 0.8229; neighbours 1 B at 1.36 Å, 1 Li at 2.02 Å, 2 Bi at 2.47–2.51 Å
O ×2 at 0.5997 0.5719 0.8079; neighbours 1 B at 1.37 Å, 2 Li at 2.02–2.42 Å, 1 Bi at 2.17 Å
O ×2 at 0.7365 0.0567 0.7555; neighbours 2 B at 1.40 Å
O ×2 at 0.8733 0.2540 0.6329; neighbours 1 B at 1.37 Å, 1 Li at 2.01 Å, 2 Bi at 2.28–2.58 Å
O ×2 at 0.9263 0.5701 0.6809; neighbours 1 B at 1.36 Å, 1 Li at 2.11 Å, 1 Bi at 2.21 Å
Volume 104.4 Å³ per formula unit, formation energy -462 kcal/mol

### Li3BiB8O15
Space group P-1 (No. 2), 108 atoms in the conventional cell
Cell: a = 9.858 Å, b = 11.182 Å, c = 11.315 Å, α = 90.57 °, β = 93.65 °, γ = 94.33 °
Li ×2 at 0.0922 0.0198 0.5879; neighbours 4 O at 1.95–2.11 Å
Li ×2 at 0.9989 0.6313 0.5298; neighbours 5 O at 1.98–2.14 Å
Li ×2 at 0.0969 0.4425 0.0731; neighbours 3 O at 1.95–2.00 Å
Li ×2 at 0.0361 0.8910 0.0972; neighbours 5 O at 1.86–2.39 Å
Li ×2 at 0.5604 0.2771 0.6693; neighbours 4 O at 1.87–2.48 Å
Li ×2 at 0.5413 0.2334 0.1707; neighbours 3 O at 1.92–1.99 Å
Bi ×2 at 0.3159 0.0579 0.9643; neighbours 6 O at 2.19–2.91 Å
Bi ×2 at 0.3255 0.4174 0.4755; neighbours 5 O at 2.16–2.53 Å
B ×2 at 0.1868 0.2827 0.8991; neighbours 3 O at 1.34–1.41 Å
B ×2 at 0.1735 0.1806 0.4042; neighbours 3 O at 1.33–1.40 Å
B ×2 at 0.0680 0.6675 0.7763; neighbours 3 O at 1.36–1.38 Å
B ×2 at 0.0674 0.7759 0.2895; neighbours 3 O at 1.35–1.39 Å
B ×2 at 0.1571 0.4823 0.8216; neighbours 4 O at 1.45–1.50 Å
B ×2 at 0.1399 0.9776 0.3238; neighbours 4 O at 1.45–1.49 Å
B ×2 at 0.1319 0.8556 0.8720; neighbours 3 O at 1.35–1.39 Å
B ×2 at 0.2954 0.3500 0.7259; neighbours 3 O at 1.36–1.39 Å
B ×2 at 0.1458 0.5947 0.3686; neighbours 3 O at 1.35–1.40 Å
B ×2 at 0.2661 0.1258 0.2179; neighbours 3 O at 1.36–1.40 Å
B ×2 at 0.2179 0.8104 0.6768; neighbours 4 O at 1.44–1.49 Å
B ×2 at 0.2261 0.6672 0.1784; neighbours 4 O at 1.46–1.48 Å
B ×2 at 0.2758 0.6277 0.9716; neighbours 3 O at 1.34–1.40 Å
B ×2 at 0.2708 0.8600 0.4732; neighbours 3 O at 1.34–1.39 Å
B ×2 at 0.6185 0.1973 0.9210; neighbours 3 O at 1.33–1.41 Å
B ×2 at 0.6217 0.3004 0.4215; neighbours 3 O at 1.33–1.41 Å
O ×2 at 0.1285 0.3898 0.9107; neighbours 2 B at 1.38–1.48 Å, 1 Li at 1.98 Å
O ×2 at 0.1457 0.1829 0.9549; neighbours 1 B at 1.34 Å, 1 Li at 1.97 Å, 1 Bi at 2.26 Å
O ×2 at 0.0323 0.5487 0.7987; neighbours 2 B at 1.38–1.50 Å, 1 Li at 2.00 Å
O ×2 at 0.1016 0.0692 0.4088; neighbours 2 B at 1.39–1.48 Å, 2 Li at 2.09–2.11 Å
O ×2 at 0.1588 0.2685 0.4815; neighbours 1 B at 1.33 Å, 1 Li at 1.98 Å, 1 Bi at 2.25 Å
O ×2 at 0.0202 0.8881 0.3074; neighbours 2 B at 1.39–1.49 Å, 2 Li at 2.00–2.39 Å
O ×2 at 0.0557 0.7462 0.8692; neighbours 2 B at 1.38 Å
O ×2 at 0.2959 0.2771 0.8245; neighbours 2 B at 1.39–1.41 Å
O ×2 at 0.0698 0.6944 0.3792; neighbours 2 B at 1.37–1.40 Å, 1 Li at 2.00 Å
O ×2 at 0.2689 0.2001 0.3180; neighbours 2 B at 1.40 Å
O ×2 at 0.1376 0.9282 0.9680; neighbours 1 B at 1.35 Å, 1 Li at 1.86 Å, 1 Bi at 2.20 Å
O ×2 at 0.1368 0.5157 0.4575; neighbours 1 B at 1.35 Å, 2 Li at 2.05–2.14 Å, 1 Bi at 2.23 Å
O ×2 at 0.1098 0.7093 0.6712; neighbours 2 B at 1.36–1.49 Å, 1 Li at 2.03 Å
O ×2 at 0.2001 0.4313 0.7132; neighbours 2 B at 1.36–1.45 Å
O ×2 at 0.1159 0.7493 0.1843; neighbours 2 B at 1.35–1.48 Å, 1 Li at 2.05 Å
O ×2 at 0.1710 0.0296 0.2104; neighbours 2 B at 1.37–1.45 Å, 1 Li at 2.29 Å
O ×2 at 0.3861 0.3366 0.6418; neighbours 1 B at 1.36 Å, 1 Li at 1.90 Å, 1 Bi at 2.16 Å
O ×2 at 0.2039 0.8848 0.5712; neighbours 2 B at 1.36–1.47 Å, 1 Li at 1.95 Å
O ×2 at 0.3559 0.1525 0.1344; neighbours 1 B at 1.36 Å, 1 Li at 1.99 Å, 1 Bi at 2.19 Å
O ×2 at 0.2095 0.8872 0.7791; neighbours 2 B at 1.37–1.44 Å, 1 Bi at 2.91 Å
O ×2 at 0.2077 0.5938 0.0689; neighbours 2 B at 1.37–1.47 Å, 1 Li at 1.95 Å
O ×2 at 0.2326 0.5882 0.2801; neighbours 2 B at 1.36–1.46 Å, 1 Li at 2.48 Å
O ×2 at 0.2669 0.5688 0.8677; neighbours 2 B at 1.34–1.46 Å
O ×2 at 0.2579 0.9185 0.3706; neighbours 2 B at 1.34–1.45 Å
O ×2 at 0.5721 0.0831 0.9284; neighbours 1 B at 1.33 Å, 2 Bi at 2.30–2.58 Å
O ×2 at 0.5731 0.4079 0.4317; neighbours 1 B at 1.33 Å, 2 Bi at 2.33–2.53 Å
O ×2 at 0.3500 0.7555 0.6821; neighbours 2 B at 1.38–1.48 Å, 1 Li at 1.92 Å
O ×2 at 0.3608 0.7335 0.9738; neighbours 2 B at 1.40 Å, 1 Li at 1.98 Å
O ×2 at 0.3545 0.7427 0.1808; neighbours 2 B at 1.37–1.47 Å, 1 Li at 1.87 Å
O ×2 at 0.3565 0.7664 0.4748; neighbours 2 B at 1.39–1.41 Å, 1 Li at 1.94 Å
Volume 310.3 Å³ per formula unit, formation energy -1567 kcal/mol

### Li6Bi2B4SO16
Space group P1 (No. 1), 58 atoms in the conventional cell
Cell: a = 9.437 Å, b = 9.500 Å, c = 9.506 Å, α = 90.83 °, β = 119.27 °, γ = 118.80 °
Li ×1 at 0.4312 0.7404 0.7340; neighbours 5 O at 1.95–2.41 Å
Li ×1 at 0.0492 0.7468 0.7264; neighbours 4 O at 1.98–2.17 Å
Li ×1 at 0.9512 0.6686 0.2474; neighbours 5 O at 1.88–2.43 Å
Li ×1 at 0.9484 0.4642 0.9856; neighbours 4 O at 1.91–2.15 Å
Li ×1 at 0.0299 0.3046 0.3141; neighbours 5 O at 1.97–2.23 Å
Li ×1 at 0.0017 0.2574 0.6888; neighbours 4 O at 1.97–2.10 Å
Li ×1 at 0.4682 0.4622 0.5313; neighbours 5 O at 2.04–2.28 Å
Li ×1 at 0.4875 0.4677 0.9353; neighbours 5 O at 1.99–2.31 Å
Li ×1 at 0.5654 0.2882 0.3137; neighbours 5 O at 1.92–2.31 Å
Li ×1 at 0.5267 0.0365 0.5578; neighbours 4 O at 1.98–2.14 Å
Li ×1 at 0.5208 0.0330 0.9759; neighbours 4 O at 1.90–2.12 Å
Li ×1 at 0.0693 0.0157 0.5240; neighbours 5 O at 2.01–2.29 Å
Bi ×1 at 0.7792 0.8887 0.1243; neighbours 7 O at 2.20–2.76 Å
Bi ×1 at 0.7631 0.8727 0.6436; neighbours 6 O at 2.13–2.38 Å
Bi ×1 at 0.2385 0.8831 0.1207; neighbours 6 O at 2.05–2.11 Å
Bi ×1 at 0.2482 0.3627 0.1184; neighbours 6 O at 2.16–2.39 Å
B ×1 at 0.7869 0.6743 0.8948; neighbours 3 O at 1.33–1.41 Å
B ×1 at 0.3130 0.6610 0.9642; neighbours 3 O at 1.35–1.42 Å
B ×1 at 0.3084 0.6622 0.3524; neighbours 3 O at 1.36–1.41 Å
B ×1 at 0.6984 0.6486 0.3447; neighbours 3 O at 1.37 Å
B ×1 at 0.7880 0.1120 0.8900; neighbours 3 O at 1.35–1.40 Å
B ×1 at 0.2124 0.1094 0.8865; neighbours 3 O at 1.37–1.40 Å
B ×1 at 0.2092 0.1195 0.3244; neighbours 3 O at 1.36–1.42 Å
B ×1 at 0.6809 0.0319 0.3410; neighbours 3 O at 1.36–1.41 Å
S ×1 at 0.4987 0.2446 0.7467; neighbours 4 O at 1.47–1.49 Å
S ×1 at 0.9987 0.4905 0.5033; neighbours 4 O at 1.47 Å
O ×1 at 0.6451 0.6888 0.7606; neighbours 1 B at 1.40 Å, 2 Li at 2.20–2.24 Å, 1 Bi at 2.22 Å
O ×1 at 0.7674 0.6225 0.0168; neighbours 1 B at 1.33 Å, 2 Li at 1.88–1.99 Å, 1 Bi at 2.64 Å
O ×1 at 0.9574 0.7339 0.8974; neighbours 1 B at 1.41 Å, 1 Bi at 2.08 Å, 1 Li at 2.17 Å
O ×1 at 0.3005 0.8039 0.9642; neighbours 1 B at 1.42 Å, 1 Bi at 2.09 Å, 2 Li at 2.12 Å
O ×1 at 0.4153 0.3461 0.6948; neighbours 1 S at 1.47 Å, 2 Li at 2.04–2.16 Å
O ×1 at 0.1707 0.6780 0.2125; neighbours 1 B at 1.41 Å, 1 Bi at 2.09 Å, 2 Li at 2.13–2.21 Å
O ×1 at 0.4570 0.7986 0.4987; neighbours 1 B at 1.37 Å, 2 Li at 2.01–2.41 Å, 1 Bi at 2.20 Å
O ×1 at 0.6938 0.3330 0.7770; neighbours 1 S at 1.47 Å, 1 Li at 1.91 Å
O ×1 at 0.5112 0.2157 0.9033; neighbours 1 S at 1.48 Å, 1 Li at 1.90 Å
O ×1 at 0.4507 0.6674 0.9496; neighbours 1 B at 1.35 Å, 2 Li at 2.10–2.12 Å, 1 Bi at 2.32 Å
O ×1 at 0.1807 0.5231 0.9781; neighbours 1 B at 1.37 Å, 1 Li at 2.02 Å, 1 Bi at 2.16 Å
O ×1 at 0.3686 0.0797 0.6079; neighbours 1 S at 1.49 Å, 2 Li at 1.98–2.26 Å
O ×1 at 0.8442 0.7800 0.3388; neighbours 1 B at 1.37 Å, 2 Li at 2.07–2.18 Å, 1 Bi at 2.25 Å
O ×1 at 0.2863 0.5088 0.3384; neighbours 1 B at 1.36 Å, 2 Li at 2.04–2.14 Å, 1 Bi at 2.26 Å
O ×1 at 0.6934 0.6554 0.4870; neighbours 1 B at 1.38 Å, 1 Bi at 2.13 Å, 1 Li at 2.28 Å
O ×1 at 0.9391 0.2436 0.0460; neighbours 1 B at 1.40 Å, 2 Li at 2.15–2.22 Å, 1 Bi at 2.26 Å
O ×1 at 0.5535 0.5010 0.2056; neighbours 1 B at 1.38 Å, 1 Bi at 2.17 Å, 2 Li at 2.31 Å
O ×1 at 0.8122 0.1151 0.7568; neighbours 1 B at 1.39 Å, 2 Li at 2.07–2.11 Å, 1 Bi at 2.26 Å
O ×1 at 0.2173 0.2567 0.8828; neighbours 1 B at 1.38 Å, 2 Li at 1.97–2.14 Å, 1 Bi at 2.26 Å
O ×1 at 0.6301 0.9789 0.8753; neighbours 1 B at 1.35 Å, 2 Li at 1.92–1.95 Å, 1 Bi at 2.51 Å
O ×1 at 0.1448 0.6705 0.6148; neighbours 1 S at 1.48 Å, 2 Li at 2.00–2.07 Å
O ×1 at 0.3706 0.2610 0.3485; neighbours 1 B at 1.36 Å, 2 Li at 1.92–2.04 Å, 1 Bi at 2.39 Å
O ×1 at 0.0789 0.1239 0.3457; neighbours 1 B at 1.36 Å, 2 Li at 1.97–2.01 Å, 1 Bi at 2.32 Å
O ×1 at 0.9373 0.4784 0.3255; neighbours 1 S at 1.48 Å, 2 Li at 1.93–2.23 Å
O ×1 at 0.8298 0.4201 0.5152; neighbours 1 S at 1.47 Å, 1 Li at 1.93 Å
O ×1 at 0.0914 0.9733 0.7413; neighbours 1 B at 1.37 Å, 2 Li at 1.98–2.04 Å, 1 Bi at 2.38 Å
O ×1 at 0.3091 0.1000 0.0509; neighbours 1 B at 1.40 Å, 1 Bi at 2.07 Å, 1 Li at 2.25 Å
O ×1 at 0.0885 0.3934 0.5580; neighbours 1 S at 1.47 Å, 2 Li at 1.98–2.15 Å
O ×1 at 0.1436 0.9532 0.2448; neighbours 1 B at 1.42 Å, 2 Bi at 2.05–2.76 Å, 1 Li at 2.43 Å
O ×1 at 0.5314 0.0377 0.3350; neighbours 1 B at 1.41 Å, 1 Bi at 2.11 Å, 2 Li at 2.14–2.27 Å
O ×1 at 0.6902 0.0334 0.2030; neighbours 1 B at 1.36 Å, 1 Li at 1.96 Å, 1 Bi at 2.20 Å
O ×1 at 0.8169 0.0284 0.4861; neighbours 1 B at 1.36 Å, 2 Li at 2.10–2.29 Å, 1 Bi at 2.18 Å
Volume 307.8 Å³ per formula unit, formation energy -1400 kcal/mol

### Li3BiBSiO7
Space group P-1 (No. 2), 26 atoms in the conventional cell
Cell: a = 5.041 Å, b = 6.810 Å, c = 8.674 Å, α = 95.91 °, β = 96.14 °, γ = 93.37 °
Li ×2 at 0.7621 0.6829 0.9268; neighbours 3 O at 1.87–1.98 Å
Li ×2 at 0.2967 0.9435 0.7641; neighbours 4 O at 1.89–2.05 Å
Li ×2 at 0.2520 0.5784 0.7158; neighbours 4 O at 1.88–2.16 Å
Si ×2 at 0.7432 0.7399 0.5918; neighbours 4 O at 1.63 Å
Bi ×2 at 0.8056 0.2431 0.6673; neighbours 6 O at 2.18–2.32 Å
B ×2 at 0.6855 0.2394 0.9573; neighbours 3 O at 1.34–1.40 Å
O ×2 at 0.3905 0.7403 0.8986; neighbours 1 B at 1.34 Å, 3 Li at 1.88–1.95 Å
O ×2 at 0.9436 0.2782 0.9199; neighbours 1 B at 1.39 Å, 1 Li at 1.87 Å, 1 Bi at 2.21 Å
O ×2 at 0.4985 0.1868 0.8261; neighbours 1 B at 1.40 Å, 1 Li at 1.89 Å, 1 Bi at 2.22 Å
O ×2 at 0.9231 0.9405 0.6680; neighbours 1 Si at 1.63 Å, 1 Li at 1.97 Å, 1 Bi at 2.18 Å
O ×2 at 0.8222 0.5778 0.7126; neighbours 1 Si at 1.64 Å, 2 Li at 1.98–2.16 Å, 1 Bi at 2.27 Å
O ×2 at 0.4237 0.7731 0.5810; neighbours 1 Si at 1.63 Å, 2 Li at 2.05–2.07 Å, 1 Bi at 2.32 Å
O ×2 at 0.1863 0.3317 0.5828; neighbours 1 Si at 1.63 Å, 1 Li at 1.93 Å, 1 Bi at 2.20 Å
Volume 146.9 Å³ per formula unit, formation energy -671 kcal/mol

### Mg14BBi
Space group Cm (No. 8), 32 atoms in the conventional cell
Cell: a = 11.113 Å, b = 6.387 Å, c = 10.631 Å, β = 100.24 °
Mg ×4 at 0.1864 0.7554 0.8655; neighbours 1 B at 2.27 Å, 10 Mg at 3.12–3.26 Å
Mg ×4 at 0.1027 0.7519 0.3649; neighbours 10 Mg at 3.17–3.28 Å, 2 Bi at 3.20 Å
Mg ×2 at 0.4374 0.5000 0.8641; neighbours 1 B at 2.28 Å, 10 Mg at 3.15–3.24 Å
Mg ×2 at 0.3509 0.0000 0.3678; neighbours 10 Mg at 3.18–3.23 Å, 2 Bi at 3.19 Å
Mg ×4 at 0.4771 0.2434 0.6222; neighbours 10 Mg at 3.11–3.28 Å, 1 Bi at 3.19 Å
Mg ×4 at 0.3959 0.2458 0.1164; neighbours 1 B at 2.30 Å, 10 Mg at 3.14–3.26 Å, 1 Bi at 3.29 Å
Mg ×2 at 0.2254 0.5000 0.6166; neighbours 1 Bi at 3.16 Å, 11 Mg at 3.18–3.23 Å
Mg ×2 at 0.1416 0.5000 0.1142; neighbours 1 B at 2.30 Å, 10 Mg at 3.15–3.26 Å, 1 Bi at 3.31 Å
Mg ×2 at 0.2302 0.0000 0.6179; neighbours 11 Mg at 3.15–3.26 Å
Mg ×2 at 0.1444 0.0000 0.1185; neighbours 12 Mg at 3.17–3.23 Å
Bi ×2 at 0.3544 0.5000 0.3748; neighbours 12 Mg at 3.16–3.31 Å
B ×2 at 0.2903 0.5000 0.9887; neighbours 6 Mg at 2.27–2.30 Å
Volume 371.3 Å³ per formula unit, formation energy 31 kcal/mol

### Mg30BiBO32
Space group Pmm2 (No. 25), 64 atoms in the conventional cell
Cell: a = 8.413 Å, b = 8.542 Å, c = 8.464 Å
Mg ×1 at 0.0000 0.5000 0.5052; neighbours 6 O at 1.94–2.14 Å
Mg ×1 at 0.5000 0.5000 0.5028; neighbours 6 O at 1.92–2.17 Å
Mg ×1 at 0.0000 0.0000 0.0032; neighbours 6 O at 1.94–2.19 Å
Mg ×1 at 0.5000 0.0000 0.0022; neighbours 6 O at 1.96–2.16 Å
Mg ×1 at 0.0000 0.0000 0.4977; neighbours 6 O at 2.06–2.13 Å
Mg ×1 at 0.5000 0.0000 0.5004; neighbours 6 O at 2.08–2.11 Å
Mg ×2 at 0.2527 0.5000 0.7481; neighbours 6 O at 2.05–2.19 Å
Mg ×2 at 0.2367 0.5000 0.2549; neighbours 6 O at 2.00–2.38 Å
Mg ×2 at 0.2508 0.0000 0.7510; neighbours 6 O at 2.10–2.15 Å
Mg ×2 at 0.2478 0.0000 0.2499; neighbours 6 O at 2.08–2.17 Å
Mg ×4 at 0.2399 0.7548 0.9999; neighbours 6 O at 2.02–2.30 Å
Mg ×4 at 0.2485 0.7495 0.5009; neighbours 6 O at 2.09–2.14 Å
Mg ×2 at 0.0000 0.7625 0.7511; neighbours 6 O at 2.03–2.24 Å
Mg ×2 at 0.5000 0.7567 0.7473; neighbours 6 O at 2.08–2.20 Å
Mg ×2 at 0.0000 0.7427 0.2452; neighbours 6 O at 2.09–2.21 Å
Mg ×2 at 0.5000 0.7555 0.2565; neighbours 6 O at 2.07–2.19 Å
Bi ×1 at 0.5000 0.5000 0.0092; neighbours 4 O at 2.26–2.34 Å
B ×1 at 0.0000 0.5000 0.9291; neighbours 3 O at 1.36–1.47 Å
O ×2 at 0.0000 0.7729 0.9962; neighbours 5 Mg at 1.94–2.12 Å
O ×2 at 0.5000 0.7710 0.0004; neighbours 5 Mg at 1.96–2.19 Å, 1 Bi at 2.32 Å
O ×2 at 0.0000 0.7507 0.5056; neighbours 6 Mg at 2.08–2.21 Å
O ×2 at 0.5000 0.7535 0.5016; neighbours 6 Mg at 2.07–2.17 Å
O ×4 at 0.2507 0.7483 0.7522; neighbours 6 Mg at 2.10–2.15 Å
O ×4 at 0.2500 0.7463 0.2482; neighbours 6 Mg at 2.10–2.17 Å
O ×2 at 0.1514 0.5000 0.9870; neighbours 1 B at 1.36 Å, 4 Mg at 2.19–2.38 Å
O ×2 at 0.2475 0.5000 0.5064; neighbours 6 Mg at 2.05–2.13 Å
O ×2 at 0.2508 0.0000 0.0007; neighbours 6 Mg at 2.10–2.11 Å
O ×2 at 0.2500 0.0000 0.5001; neighbours 6 Mg at 2.10–2.14 Å
O ×1 at 0.0000 0.5000 0.7554; neighbours 1 B at 1.47 Å, 5 Mg at 2.12–2.24 Å
O ×1 at 0.5000 0.5000 0.7326; neighbours 5 Mg at 1.94–2.20 Å, 1 Bi at 2.34 Å
O ×1 at 0.0000 0.5000 0.2763; neighbours 5 Mg at 1.94–2.09 Å
O ×1 at 0.5000 0.5000 0.2765; neighbours 5 Mg at 1.92–2.22 Å, 1 Bi at 2.26 Å
O ×1 at 0.0000 0.0000 0.7447; neighbours 6 Mg at 2.03–2.19 Å
O ×1 at 0.5000 0.0000 0.7469; neighbours 6 Mg at 2.08–2.16 Å
O ×1 at 0.0000 0.0000 0.2544; neighbours 6 Mg at 2.06–2.20 Å
O ×1 at 0.5000 0.0000 0.2548; neighbours 6 Mg at 2.08–2.14 Å
Volume 608.3 Å³ per formula unit, formation energy -4340 kcal/mol